Lowest-energy products of mixtures of solids, 0 K (calculated, machine-learned potential)

4 Fe2O3 + 4 Cr -> 3 Fe + Fe3O4 + 2 Cr2FeO4   −7.13 ± 0.5 eV
BF3 + CoF3: no products of lower energy found
TiO2 + Al2O3: no products of lower energy found
Pr2Te3 + Tl: no products of lower energy found
Er2Te3 + Al2Te3: no products of lower energy found
TcS2 + Li2S: no products of lower energy found
CaTe + Ir: no products of lower energy found
Sm2S3 + Ac2S3: no products of lower energy found
CeSe2 + Dy2Se3: no products of lower energy found
PCl3 + Sc -> P + ScCl3   −6.55 ± 0.1 eV

* * *

Ce2O3 + Co: no products of lower energy found

3 NiTe + 2 Lu → 3 Ni + Lu2Te3
Formation energies (kJ/mol): NiTe -55; Lu 0; Ni 0; Lu2Te3 -761.
ΔE = 3×(0) + 1×(-761) − 3×(-55) − 2×(0) = -596 ± 30 kJ/mol